## MgMoW2S6 polymorphs (computed, ±1.5 kcal/mol)

A) P3m1, 180.2 Å³ per formula unit, energy above the lowest 0.0 kcal/mol; a = 3.154 Å, c = 20.918 Å
   Mg: 2 S at 2.69–2.76 Å
   Mo: 6 S at 2.40 Å
   W: 6 S at 2.40 Å
   S: 0 to 3 W at 2.40 Å, 0 to 3 Mo at 2.40 Å, 0 to 1 Mg at 2.69–2.76 Å

B) Cm, 282.1 Å³ per formula unit, energy above the lowest 11.2 kcal/mol; a = 5.457 Å, b = 3.150 Å, c = 32.814 Å, β = 90.1 °
   Mg: 6 Mg at 3.15 Å
   Mo: 6 S at 2.40–2.42 Å
   W: 6 S at 2.40 Å
   S: 0 to 3 W at 2.40 Å, 0 to 3 Mo at 2.40–2.42 Å

C) P1, 270.3 Å³ per formula unit, energy above the lowest 6.6 kcal/mol; a = 3.152 Å, b = 3.152 Å, c = 31.454 Å, α = 87.7 °, β = 87.6 °, γ = 60.0 °
   Mg: 2 S at 2.74 Å
   Mo: 6 S at 2.40 Å
   W: 6 S at 2.40 Å
   S: 0 to 3 W at 2.40 Å, 0 to 1 Mg at 2.74 Å, 0 to 3 Mo at 2.40 Å

---

## Zn2MoWO6 polymorphs (±7 meV/atom)

A) R3, 109.0 Å³ per formula unit, relative energy 0 meV/atom
   Zn: 3 O at 1.94–1.98 Å
   Mo: 6 O at 2.08 Å
   W: 6 O at 1.95–1.99 Å
   O: 1 W at 1.95–1.99 Å, 1 Zn at 1.94–1.98 Å, 1 Mo at 2.08 Å
B) P2_1/c, 106.1 Å³ per formula unit, relative energy 8 meV/atom
   Zn: 4 O at 1.98–2.05 Å
   Mo: 6 O at 2.07–2.13 Å
   W: 6 O at 1.93–2.04 Å
   O: 1 W at 1.93–2.04 Å, 1 to 2 Zn at 1.98–2.05 Å, 1 Mo at 2.07–2.13 Å
C) P1, 122.2 Å³ per formula unit, relative energy 87 meV/atom
   Zn: 5 O at 1.86–2.18 Å
   Mo: 5 O at 1.91–2.08 Å, 1 W at 2.43 Å
   W: 6 O at 1.94–2.15 Å, 1 Mo at 2.43 Å
   O: 0 to 1 Mo at 1.91–2.08 Å, 1 to 2 Zn at 1.86–2.18 Å, 1 W at 1.94–2.15 Å

---

## MgMoWS4 polymorphs (±5 kJ/mol)

1) P1, 238.4 Å³ per formula unit, relative energy 94.5 kJ/mol; a = 3.152 Å, b = 3.152 Å, c = 27.714 Å, α = 89.8 °, β = 89.9 °, γ = 60.0 °
   Mg (0.667, 0.660, 0.699): 1 S at 2.73 Å
   Mo (0.667, 0.669, 0.861): 6 S at 2.40 Å
   W (0.333, 0.333, 0.543): 6 S at 2.40 Å
   S (0.667, 0.669, 0.486): 3 W at 2.40 Å
   S (0.333, 0.333, 0.918): 3 Mo at 2.40 Å
   S (0.333, 0.338, 0.804): 3 Mo at 2.41 Å
   S (0.667, 0.665, 0.600): 3 W at 2.41 Å, 1 Mg at 2.73 Å

2) R3m, 127.1 Å³ per formula unit, relative energy 59.6 kJ/mol; a = 3.156 Å, c = 44.215 Å
   Mg (0.333, 0.667, 0.154): 2 S at 2.67–2.75 Å
   Mo (0.333, 0.667, 0.917): 6 S at 2.40 Å
   W (0.667, 0.333, 0.057): 6 S at 2.40 Å
   S (0.333, 0.667, 0.092): 3 W at 2.41 Å, 1 Mg at 2.75 Å
   S (0.333, 0.667, 0.215): 3 Mo at 2.41 Å, 1 Mg at 2.67 Å
   S (0.667, 0.333, 0.952): 3 Mo at 2.40 Å
   S (0.333, 0.667, 0.021): 3 W at 2.40 Å

3) Cm, 233.5 Å³ per formula unit, relative energy 81.1 kJ/mol; a = 5.466 Å, b = 3.156 Å, c = 27.101 Å, β = 92.5 °
   Mg (0.628, 0.500, 0.700): 2 S at 2.67–2.75 Å
   Mo (0.995, 0.500, 0.857): 6 S at 2.40 Å
   W (0.259, 0.500, 0.541): 6 S at 2.40 Å
   S (0.580, 0.500, 0.483): 3 W at 2.40 Å
   S (0.674, 0.500, 0.915): 3 Mo at 2.40 Å
   S (0.649, 0.500, 0.799): 3 Mo at 2.41 Å, 1 Mg at 2.67 Å
   S (0.605, 0.500, 0.599): 3 W at 2.41 Å, 1 Mg at 2.75 Å

4) P3m1, 226.3 Å³ per formula unit, relative energy 92.2 kJ/mol; a = 3.152 Å, c = 26.301 Å
   Mg (0.667, 0.333, 0.296): 1 S at 2.66 Å
   Mo (0.333, 0.667, 0.135): 6 S at 2.40 Å
   W (0.667, 0.333, 0.474): 6 S at 2.40 Å
   S (0.333, 0.667, 0.534): 3 W at 2.40 Å
   S (0.667, 0.333, 0.076): 3 Mo at 2.40 Å
   S (0.667, 0.333, 0.195): 3 Mo at 2.41 Å, 1 Mg at 2.66 Å
   S (0.333, 0.667, 0.414): 3 W at 2.41 Å

5) Imm2, 121.2 Å³ per formula unit, relative energy 0.0 kJ/mol; a = 7.484 Å, b = 7.511 Å, c = 8.623 Å
   Mg (0.500, 0.000, 0.871): 4 S at 2.41 Å
   Mg (0.500, 0.500, 0.020): 6 S at 2.29–2.59 Å
   Mo (0.000, 0.735, 0.983): 6 S at 2.35–2.59 Å
   W (0.801, 0.500, 0.780): 6 S at 2.37–2.70 Å
   S (0.789, 0.000, 0.996): 1 Mg at 2.41 Å, 1 W at 2.54 Å, 2 Mo at 2.54 Å
   S (0.000, 0.267, 0.710): 1 Mo at 2.35 Å, 2 W at 2.37 Å, 1 Mg at 2.59 Å
   S (0.803, 0.500, 0.058): 1 Mg at 2.29 Å, 2 Mo at 2.39 Å, 1 W at 2.40 Å
   S (0.000, 0.803, 0.278): 2 Mg at 2.41–2.56 Å, 1 Mo at 2.59 Å, 2 W at 2.70 Å

---

## Relaxed crystal structures (±5 kJ/mol per atom)

### K4Na4Mo3W5O20
Space group P1 (No. 1), 144 atoms in the conventional cell
Cell: a = 11.055 Å, b = 11.090 Å, c = 17.210 Å, α = 108.46 °, β = 108.40 °, γ = 90.69 °
K: neighbours 9 to 10 O at 2.49–3.44 Å
Na: neighbours 7 to 10 O at 2.20–3.03 Å
Mo: neighbours 6 O at 1.92–2.28 Å
W: neighbours 3 to 6 O at 1.79–2.54 Å, 0 to 2 W at 2.41–2.86 Å
O: neighbours 0 to 3 W at 1.79–2.54 Å, 0 to 4 Na at 2.20–3.03 Å, 0 to 4 K at 2.49–3.44 Å, 0 to 2 Mo at 1.92–2.28 Å
Volume 471.0 Å³ per formula unit, formation energy -6578 kJ/mol

### NaBaTl2
Space group Fm-3m (No. 225), 16 atoms in the conventional cell
Cell: a = 7.970 Å
Ba ×4; neighbours 8 Tl at 3.45 Å, 6 Na at 3.99 Å
Na ×4; neighbours 8 Tl at 3.45 Å, 6 Ba at 3.99 Å
Tl ×8; neighbours 4 Na at 3.45 Å, 4 Ba at 3.45 Å
Volume 126.6 Å³ per formula unit, formation energy -132 kJ/mol

### Mg7Si4
Space group P1 (No. 1), 22 atoms in the conventional cell
Cell: a = 5.453 Å, b = 6.159 Å, c = 13.487 Å, α = 76.89 °, β = 85.00 °, γ = 89.30 °
Mg ×1; neighbours 4 Si at 2.77–3.01 Å, 6 Mg at 3.08–3.37 Å
Mg ×1; neighbours 5 Si at 2.75–3.06 Å, 7 Mg at 3.11–3.48 Å
Mg ×1; neighbours 4 Si at 2.77–2.91 Å, 6 Mg at 3.01–3.32 Å
Mg ×1; neighbours 5 Si at 2.74–3.01 Å, 8 Mg at 3.11–3.52 Å
Mg ×1; neighbours 2 Si at 2.80–2.88 Å, 7 Mg at 3.03–3.31 Å
Mg ×1; neighbours 2 Si at 2.73–2.74 Å, 9 Mg at 3.01–3.48 Å
Mg ×1; neighbours 4 Si at 2.70–2.94 Å, 7 Mg at 3.06–3.48 Å
Mg ×1; neighbours 3 Si at 2.71–2.87 Å, 8 Mg at 3.07–3.27 Å
Mg ×1; neighbours 4 Si at 2.70–2.98 Å, 8 Mg at 3.16–3.52 Å
Mg ×1; neighbours 4 Si at 2.71–2.83 Å, 8 Mg at 3.03–3.52 Å
Mg ×1; neighbours 3 Si at 2.83–2.94 Å, 8 Mg at 3.08–3.51 Å
Mg ×1; neighbours 6 Si at 2.72–3.12 Å, 6 Mg at 3.11–3.52 Å
Mg ×1; neighbours 3 Si at 2.74–2.88 Å, 9 Mg at 3.06–3.52 Å
Mg ×1; neighbours 2 Si at 2.79–2.90 Å, 9 Mg at 3.09–3.44 Å
Si ×1; neighbours 2 Si at 2.38–2.44 Å, 6 Mg at 2.72–2.94 Å
Si ×1; neighbours 2 Si at 2.39–2.42 Å, 7 Mg at 2.70–3.06 Å
Si ×1; neighbours 1 Si at 2.39 Å, 7 Mg at 2.74–2.88 Å
Si ×1; neighbours 2 Si at 2.37–2.41 Å, 6 Mg at 2.71–3.12 Å
Si ×1; neighbours 2 Si at 2.38–2.41 Å, 5 Mg at 2.71–2.98 Å
Si ×1; neighbours 2 Si at 2.40–2.42 Å, 7 Mg at 2.74–3.01 Å
Si ×1; neighbours 1 Si at 2.40 Å, 7 Mg at 2.71–3.01 Å
Si ×1; neighbours 2 Si at 2.37–2.44 Å, 6 Mg at 2.70–3.05 Å
Volume 219.7 Å³ per formula unit, formation energy 29 kJ/mol

### Rb2MnI4
Space group P2_1/m (No. 11), 14 atoms in the conventional cell
Cell: a = 7.963 Å, b = 8.091 Å, c = 9.963 Å, β = 108.64 °
Rb ×2; neighbours 9 I at 3.62–4.64 Å
Rb ×2; neighbours 8 I at 3.63–4.20 Å
Mn ×2; neighbours 4 I at 2.69 Å
I ×2; neighbours 1 Mn at 2.70 Å, 5 Rb at 3.66–4.64 Å
I ×4; neighbours 1 Mn at 2.71 Å, 4 Rb at 3.67–3.72 Å
I ×2; neighbours 1 Mn at 2.69 Å, 4 Rb at 3.62–4.20 Å
Volume 304.1 Å³ per formula unit, formation energy -927 kJ/mol

### Fe2H10S2O11
Space group P4_12_12 (No. 92), 100 atoms in the conventional cell
Cell: a = 9.445 Å, c = 10.245 Å
Fe ×8; neighbours 6 O at 2.02–2.26 Å
H ×8; neighbours 1 O at 0.99 Å
H ×8; neighbours 1 O at 0.98 Å
H ×8; neighbours 1 O at 0.97 Å
H ×8; neighbours 1 O at 0.99 Å
H ×8; neighbours 1 O at 0.99 Å
S ×8; neighbours 3 O at 1.52 Å
O ×8; neighbours 1 S at 1.52 Å, 1 Fe at 2.12 Å
O ×8; neighbours 1 S at 1.54 Å, 1 Fe at 2.07 Å
O ×8; neighbours 1 S at 1.53 Å, 1 Fe at 2.02 Å
O ×8; neighbours 2 H at 0.98 Å, 1 Fe at 2.16 Å
O ×8; neighbours 2 H at 0.97 Å, 1 Fe at 2.18 Å
O ×4; neighbours 2 H at 0.99 Å, 2 Fe at 2.26 Å
Volume 228.5 Å³ per formula unit, formation energy -3029 kJ/mol

### TbNiGa
Space group Pnma (No. 62), 12 atoms in the conventional cell
Cell: a = 6.834 Å, b = 4.271 Å, c = 7.321 Å
Tb ×4; neighbours 6 Ni at 2.82–3.37 Å, 6 Ga at 2.98–3.12 Å, 6 Tb at 3.52–4.27 Å
Ga ×4; neighbours 4 Ni at 2.51–2.62 Å, 6 Tb at 2.98–3.12 Å
Ni ×4; neighbours 4 Ga at 2.51–2.62 Å, 6 Tb at 2.82–3.37 Å
Volume 53.4 Å³ per formula unit, formation energy -198 kJ/mol

---

## MgMoW2Se4S2 polymorphs (±1.5 kcal/mol)

1) P1, 295.6 Å³ per formula unit, relative energy 4.5 kcal/mol; a = 3.235 Å, b = 3.235 Å, c = 32.646 Å, α = 87.7 °, β = 87.7 °, γ = 60.0 °
   Mg: 1 S at 2.74 Å, 1 Se at 2.84 Å
   Mo: 6 Se at 2.51 Å
   W: 0 to 6 S at 2.42 Å, 0 to 6 Se at 2.52 Å
   Se: 0 to 3 Mo at 2.51 Å, 0 to 3 W at 2.52 Å, 0 to 1 Mg at 2.84 Å
   S: 3 W at 2.42 Å, 0 to 1 Mg at 2.74 Å
2) Cm, 196.3 Å³ per formula unit, relative energy 0.0 kcal/mol; a = 5.601 Å, b = 3.234 Å, c = 21.678 Å, β = 90.0 °
   Mg: 1 S at 2.74 Å, 1 Se at 2.90 Å
   Mo: 6 Se at 2.51 Å
   W: 0 to 6 S at 2.42 Å, 0 to 6 Se at 2.52 Å
   Se: 0 to 3 Mo at 2.51 Å, 0 to 3 W at 2.52 Å, 0 to 1 Mg at 2.90 Å
   S: 3 W at 2.42 Å, 0 to 1 Mg at 2.74 Å
3) P1, 296.6 Å³ per formula unit, relative energy 5.4 kcal/mol; a = 3.229 Å, b = 3.229 Å, c = 32.886 Å, α = 87.8 °, β = 87.6 °, γ = 60.0 °
   Mg: 2 Se at 2.83–2.90 Å
   Mo: 6 Se at 2.51 Å
   W: 0 to 6 S at 2.42 Å, 0 to 6 Se at 2.52 Å
   Se: 0 to 3 Mo at 2.51 Å, 0 to 1 Mg at 2.83–2.90 Å, 0 to 3 W at 2.52 Å
   S: 3 W at 2.42 Å
4) P1, 298.1 Å³ per formula unit, relative energy 4.7 kcal/mol; a = 3.235 Å, b = 3.235 Å, c = 32.924 Å, α = 88.0 °, β = 87.7 °, γ = 60.0 °
   Mg: 1 S at 2.74 Å, 1 Se at 2.83 Å
   Mo: 6 Se at 2.51 Å
   W: 0 to 6 Se at 2.52 Å, 0 to 6 S at 2.42 Å
   Se: 0 to 3 Mo at 2.51 Å, 0 to 3 W at 2.52 Å, 0 to 1 Mg at 2.83 Å
   S: 3 W at 2.42 Å, 0 to 1 Mg at 2.74 Å

---

## MoW3Se4S4 polymorphs (±1.9 kcal/mol)

1) P3m1, 301.2 Å³ per formula unit, energy above the lowest 0.6 kcal/mol; a = 3.210 Å, c = 33.758 Å
   Mo: 6 Se at 2.51 Å
   W: 0 to 6 S at 2.42 Å, 0 to 6 Se at 2.51 Å
   Se: 0 to 3 W at 2.51 Å, 0 to 3 Mo at 2.51 Å
   S: 3 W at 2.42 Å

2) P3m1, 300.9 Å³ per formula unit, energy above the lowest 4.9 kcal/mol; a = 3.212 Å, c = 33.672 Å
   Mo: 6 S at 2.41 Å
   W: 0 to 6 Se at 2.51 Å, 0 to 6 S at 2.42 Å
   Se: 3 W at 2.51 Å
   S: 0 to 3 Mo at 2.41 Å, 0 to 3 W at 2.42 Å

3) P3m1, 306.6 Å³ per formula unit, energy above the lowest 0.3 kcal/mol; a = 3.210 Å, c = 34.365 Å
   Mo: 6 Se at 2.51 Å
   W: 0 to 6 S at 2.41 Å, 0 to 6 Se at 2.51 Å
   Se: 0 to 3 W at 2.51 Å, 0 to 3 Mo at 2.51 Å
   S: 3 W at 2.41 Å

4) P3m1, 307.8 Å³ per formula unit, energy above the lowest 0.0 kcal/mol; a = 3.210 Å, c = 34.497 Å
   Mo: 6 Se at 2.51 Å
   W: 0 to 6 S at 2.41 Å, 0 to 6 Se at 2.51 Å
   Se: 0 to 3 Mo at 2.51 Å, 0 to 3 W at 2.51 Å
   S: 3 W at 2.41 Å

5) P3m1, 308.7 Å³ per formula unit, energy above the lowest 4.6 kcal/mol; a = 3.212 Å, c = 34.542 Å
   Mo: 6 S at 2.41 Å
   W: 0 to 6 Se at 2.51 Å, 0 to 6 S at 2.42 Å
   Se: 3 W at 2.51 Å
   S: 0 to 3 W at 2.42 Å, 0 to 3 Mo at 2.41 Å

6) P3m1, 304.3 Å³ per formula unit, energy above the lowest 4.9 kcal/mol; a = 3.212 Å, c = 34.063 Å
   Mo: 6 S at 2.41 Å
   W: 0 to 6 Se at 2.51 Å, 0 to 6 S at 2.42 Å
   Se: 3 W at 2.51 Å
   S: 0 to 3 W at 2.42 Å, 0 to 3 Mo at 2.41 Å

7) P3m1, 304.5 Å³ per formula unit, energy above the lowest 4.7 kcal/mol; a = 3.213 Å, c = 34.062 Å
   Mo: 6 S at 2.41 Å
   W: 0 to 6 S at 2.42 Å, 0 to 6 Se at 2.51 Å
   Se: 3 W at 2.51 Å
   S: 0 to 3 Mo at 2.41 Å, 0 to 3 W at 2.42 Å

8) P3m1, 303.6 Å³ per formula unit, energy above the lowest 0.4 kcal/mol; a = 3.210 Å, c = 34.007 Å
   Mo: 6 Se at 2.51 Å
   W: 0 to 6 Se at 2.51 Å, 0 to 6 S at 2.42 Å
   Se: 0 to 3 Mo at 2.51 Å, 0 to 3 W at 2.51 Å
   S: 3 W at 2.42 Å